Crystal structures (computed, machine-learned potential, ±5 kJ/mol per atom)

CrNS2O8
Space group P1 (No. 1), 12 atoms in the conventional cell
Cell: a = 4.776 Å, b = 4.917 Å, c = 6.968 Å, α = 86.58 °, β = 81.61 °, γ = 64.04 °
Cr ×1 at 0.9824 0.0130 0.9888; neighbours 6 O at 1.90–2.19 Å
S ×1 at 0.3836 0.3607 0.7839; neighbours 4 O at 1.41–1.50 Å
S ×1 at 0.6332 0.6294 0.2325; neighbours 4 O at 1.40–1.71 Å
N ×1 at 0.0885 0.9578 0.4163; neighbours 1 O at 1.37 Å
O ×1 at 0.2223 0.2418 0.9434; neighbours 1 S at 1.50 Å, 1 Cr at 1.91 Å
O ×1 at 0.3120 0.6730 0.8459; neighbours 1 S at 1.50 Å, 1 Cr at 1.92 Å
O ×1 at 0.6718 0.3339 0.1749; neighbours 1 S at 1.46 Å, 1 Cr at 2.00 Å
O ×1 at 0.7301 0.1801 0.7859; neighbours 1 S at 1.50 Å, 1 Cr at 1.90 Å
O ×1 at 0.7417 0.7748 0.0721; neighbours 1 S at 1.45 Å, 1 Cr at 1.98 Å
O ×1 at 0.2358 0.8278 0.2393; neighbours 1 N at 1.37 Å, 1 S at 1.71 Å, 1 Cr at 2.19 Å
O ×1 at 0.3010 0.3497 0.5987; neighbours 1 S at 1.41 Å
O ×1 at 0.6975 0.6580 0.4182; neighbours 1 S at 1.40 Å
Volume 145.5 Å³ per formula unit, formation energy -1276 kJ/mol

---

BaMnSi2
Space group Cmcm (No. 63), 16 atoms in the conventional cell
Cell: a = 4.412 Å, b = 13.007 Å, c = 6.790 Å
Ba ×4 at 0.0000 0.1515 0.7500; neighbours 7 Mn at 3.21–4.10 Å, 9 Si at 3.41–3.68 Å, 8 Ba at 4.41–5.20 Å
Mn ×4 at 0.5000 0.8986 0.7500; neighbours 4 Si at 2.15–2.22 Å, 7 Ba at 3.21–4.10 Å
Si ×4 at 0.5000 0.0000 0.5000; neighbours 2 Mn at 2.15 Å, 4 Ba at 3.41 Å
Si ×4 at 0.0000 0.8776 0.7500; neighbours 2 Mn at 2.22 Å, 5 Ba at 3.42–3.68 Å
Volume 97.4 Å³ per formula unit, formation energy -43 kJ/mol